## Crystal structure (calculated, from a machine-learned potential, ±1.2 kcal/mol per atom)

### DyScSi
Space group Amm2 (No. 38), 36 atoms in the conventional cell
Cell: a = 6.137 Å, b = 14.363 Å, c = 9.047 Å
Dy ×4 at 0.5000 0.3588 0.6629; neighbours 5 Si at 2.82–3.22 Å, 6 Sc at 3.03–3.62 Å, 6 Dy at 3.75–4.73 Å
Dy ×2 at 0.5000 0.5000 0.1904; neighbours 6 Sc at 2.78–3.23 Å, 5 Si at 2.81–3.20 Å, 6 Dy at 3.95–4.73 Å
Dy ×4 at 0.0000 0.1281 0.8742; neighbours 5 Si at 2.80–3.17 Å, 6 Sc at 3.16–3.75 Å, 6 Dy at 3.68–4.03 Å
Dy ×2 at 0.0000 0.5000 0.7452; neighbours 7 Si at 2.96–3.30 Å, 4 Sc at 3.54 Å, 6 Dy at 3.75–3.83 Å
Sc ×8 at 0.2480 0.3442 0.9983; neighbours 4 Si at 2.83–3.15 Å, 4 Sc at 3.04–3.40 Å, 6 Dy at 3.23–3.75 Å
Sc ×4 at 0.5000 0.1717 0.8314; neighbours 5 Dy at 2.78–3.16 Å, 2 Si at 3.04 Å, 4 Sc at 3.29–3.40 Å
Si ×4 at 0.3077 0.5000 0.4785; neighbours 1 Si at 2.36 Å, 6 Dy at 2.80–3.06 Å, 2 Sc at 3.04 Å
Si ×2 at 0.5000 0.5000 0.8799; neighbours 5 Dy at 2.81–3.30 Å, 4 Sc at 2.92 Å
Si ×4 at 0.0000 0.7957 0.2033; neighbours 5 Dy at 2.86–3.22 Å, 4 Sc at 3.13–3.15 Å
Si ×2 at 0.0000 0.5000 0.0908; neighbours 4 Sc at 2.83 Å, 5 Dy at 3.13–3.20 Å
Volume 66.5 Å³ per formula unit, formation energy -33 kcal/mol